Crystal structures of LiMg14Zn (calculated, from a machine-learned potential, ±7 meV/atom)

1) P-6m2, 348.7 Å³ per formula unit, relative energy 2 meV/atom
   Li: 12 Mg at 3.15 Å
   Mg: 10 to 12 Mg at 3.09–3.20 Å, 0 to 2 Zn at 3.07–3.15 Å, 0 to 2 Li at 3.15 Å
   Zn: 12 Mg at 3.07–3.15 Å
2) Amm2, 348.8 Å³ per formula unit, relative energy 0 meV/atom
   Li: 10 Mg at 3.04–3.20 Å
   Mg: 8 to 12 Mg at 3.07–3.21 Å, 0 to 2 Li at 3.04–3.20 Å, 0 to 2 Zn at 3.02–3.16 Å
   Zn: 10 Mg at 3.02–3.16 Å

Crystal structures of LiMg14Zr (±10 kJ/mol)

1) P-6m2, 357.5 Å³ per formula unit, energy above the lowest 0.0 kJ/mol
   Li: 12 Mg at 3.10–3.20 Å
   Mg: 10 to 12 Mg at 3.11–3.27 Å, 0 to 2 Zr at 3.10–3.20 Å, 0 to 2 Li at 3.10–3.20 Å
   Zr: 12 Mg at 3.10–3.20 Å
2) Amm2, 358.5 Å³ per formula unit, energy above the lowest 30.0 kJ/mol
   Li: 10 Mg at 3.06–3.30 Å, 2 Zr at 3.21 Å
   Mg: 8 to 12 Mg at 3.08–3.32 Å, 0 to 2 Li at 3.06–3.30 Å, 0 to 2 Zr at 3.08–3.20 Å
   Zr: 10 Mg at 3.08–3.20 Å, 2 Li at 3.21 Å